Li2VP3O10 polymorphs (calculated, ±10 kJ/mol)

1) P-1, 188.5 Å³ per formula unit, energy above the lowest 17.0 kJ/mol
   Li: 4 O at 1.83–2.03 Å
   V: 6 O at 1.92–2.19 Å
   P: 4 O at 1.47–1.65 Å
   O: 1 to 2 P at 1.47–1.65 Å, 0 to 1 Li at 1.83–2.03 Å, 0 to 1 V at 1.92–2.19 Å

2) P2_1/c, 230.2 Å³ per formula unit, energy above the lowest 0.0 kJ/mol
   Li: 3 to 5 O at 1.85–2.40 Å
   V: 6 O at 1.90–2.07 Å
   P: 4 O at 1.49–1.64 Å
   O: 1 to 2 P at 1.49–1.64 Å, 0 to 1 V at 1.90–2.07 Å, 0 to 2 Li at 1.85–2.40 Å

* * *

Li2VSi6O15 polymorphs (±4 kcal/mol)

1) Cc, 325.6 Å³ per formula unit, energy above the lowest 31.2 kcal/mol; a = 12.749 Å, b = 7.095 Å, c = 15.035 Å, β = 106.7 °
   Li: 3 to 4 O at 1.86–2.41 Å
   V: 6 O at 1.78–2.15 Å
   Si: 4 O at 1.58–1.66 Å
   O: 1 to 2 Si at 1.58–1.66 Å, 0 to 1 V at 1.78–2.15 Å, 0 to 2 Li at 1.86–2.41 Å

2) Cmce, 288.6 Å³ per formula unit, energy above the lowest 0.0 kcal/mol; a = 14.094 Å, b = 16.642 Å, c = 9.844 Å
   Li: 2 to 4 O at 1.93–2.00 Å
   V: 6 O at 1.87–1.94 Å
   Si: 4 O at 1.59–1.63 Å
   O: 1 to 2 Si at 1.59–1.63 Å, 0 to 1 V at 1.87–1.94 Å, 0 to 1 Li at 1.93–2.00 Å

3) P-1, 287.3 Å³ per formula unit, energy above the lowest 23.2 kcal/mol; a = 6.902 Å, b = 7.016 Å, c = 7.266 Å, α = 90.9 °, β = 114.2 °, γ = 113.6 °
   Li: 4 O at 1.91–2.31 Å
   V: 6 O at 1.81–2.01 Å
   Si: 4 O at 1.58–1.66 Å
   O: 1 to 2 Si at 1.58–1.66 Å, 0 to 1 V at 1.81–2.01 Å, 0 to 1 Li at 1.91–2.31 Å

* * *

Li2WO12 polymorphs (±10 kJ/mol)

1) P2_1/c, 203.9 Å³ per formula unit, relative energy 0.0 kJ/mol; a = 6.164 Å, b = 11.683 Å, c = 11.341 Å, β = 92.8 °
   Li: 4 to 5 O at 1.93–2.10 Å
   W: 7 O at 1.73–2.08 Å
   O: 0 to 1 W at 1.73–2.08 Å, 0 to 2 Li at 1.93–2.10 Å, 0 to 1 O at 1.20–1.52 Å
2) P2_1/c, 201.6 Å³ per formula unit, relative energy 308.6 kJ/mol; a = 6.871 Å, b = 10.372 Å, c = 11.321 Å, β = 91.5 °
   Li: 5 O at 1.88–2.43 Å
   W: 8 O at 1.91–2.10 Å
   O: 1 to 2 O at 1.20–1.51 Å, 0 to 2 Li at 1.88–2.43 Å, 0 to 1 W at 1.91–2.10 Å